Polymorphs of UPdSn (computed, ±0.5 kcal/mol)

A) P6_3/mmc, 61.1 Å³ per formula unit, energy above the lowest 0.0 kcal/mol; a = 4.878 Å, c = 5.931 Å
   U (0.000, 0.000, 0.500): 8 U at 2.97–4.88 Å, 6 Pd at 3.18 Å, 6 Sn at 3.18 Å
   Sn (0.333, 0.667, 0.250): 5 Pd at 2.82–2.97 Å, 6 U at 3.18 Å
   Pd (0.333, 0.667, 0.750): 5 Sn at 2.82–2.97 Å, 6 U at 3.18 Å
B) P6/mmm, 60.5 Å³ per formula unit, energy above the lowest 12.5 kcal/mol; a = 5.017 Å, c = 5.553 Å
   U (0.000, 0.000, 0.235): 2 U at 2.61–2.94 Å, 6 Pd at 3.18 Å, 6 Sn at 3.25 Å
   Sn (0.667, 0.333, 0.500): 2 Pd at 2.78 Å, 3 Sn at 2.90 Å, 6 U at 3.25 Å
   Pd (0.333, 0.667, 0.000): 2 Sn at 2.78 Å, 3 Pd at 2.90 Å, 6 U at 3.18 Å


Crystal structures (±5 kJ/mol per atom)

### PrUTe6
Space group Amm2 (No. 38), 16 atoms in the conventional cell
Cell: a = 4.351 Å, b = 4.350 Å, c = 25.295 Å
Pr ×2 at 0.5000 0.5000 0.6676; neighbours 9 Te at 3.23–3.31 Å, 4 Pr at 4.35 Å
U ×2 at 0.0000 0.0000 0.8337; neighbours 9 Te at 3.21–3.24 Å, 4 U at 4.35 Å
Te ×2 at 0.5000 0.0000 0.5694; neighbours 4 Te at 3.08 Å, 2 Pr at 3.30 Å
Te ×2 at 0.0000 0.5000 0.9282; neighbours 4 Te at 3.08 Å, 2 U at 3.23 Å
Te ×2 at 0.5000 0.5000 0.7973; neighbours 4 U at 3.21 Å, 1 Pr at 3.28 Å
Te ×2 at 0.0000 0.0000 0.7064; neighbours 1 U at 3.22 Å, 4 Pr at 3.23 Å
Te ×2 at 0.5000 0.0000 0.9284; neighbours 4 Te at 3.08 Å, 2 U at 3.24 Å
Te ×2 at 0.0000 0.5000 0.5691; neighbours 4 Te at 3.08 Å, 2 Pr at 3.31 Å
Volume 239.4 Å³ per formula unit, formation energy -786 kJ/mol

---

### HfCoAl
Space group Amm2 (No. 38), 24 atoms in the conventional cell
Cell: a = 8.089 Å, b = 5.130 Å, c = 8.756 Å
Hf ×4 at 0.2076 0.0000 0.3346; neighbours 5 Co at 2.76–3.07 Å, 7 Al at 2.95–3.05 Å, 4 Hf at 3.08–3.36 Å
Hf ×4 at 0.3237 0.0000 0.6698; neighbours 4 Hf at 2.85–3.09 Å, 5 Al at 2.88–3.03 Å, 7 Co at 2.88–2.98 Å
Al ×4 at 0.2631 0.0000 0.9940; neighbours 4 Co at 2.43–2.56 Å, 2 Al at 2.63 Å, 6 Hf at 2.88–3.03 Å
Al ×4 at 0.0000 0.7561 0.5884; neighbours 2 Co at 2.48–2.60 Å, 4 Al at 2.50–2.63 Å, 6 Hf at 2.99–3.05 Å
Co ×2 at 0.0000 0.0000 0.8324; neighbours 6 Al at 2.48–2.60 Å, 6 Hf at 2.98–3.07 Å
Co ×4 at 0.5000 0.2425 0.4128; neighbours 2 Al at 2.43 Å, 4 Co at 2.48–2.64 Å, 6 Hf at 2.76–2.94 Å
Co ×2 at 0.5000 0.0000 0.1681; neighbours 2 Al at 2.45 Å, 4 Co at 2.48–2.60 Å, 6 Hf at 2.78–2.94 Å
Volume 45.4 Å³ per formula unit, formation energy -147 kJ/mol


Crystal structures (±0.05 eV/atom)

PrU2S5
Space group Pna2_1 (No. 33), 32 atoms in the conventional cell
Cell: a = 11.756 Å, b = 7.408 Å, c = 8.064 Å
Pr ×4; neighbours 8 S at 2.87–3.02 Å
U ×4; neighbours 8 S at 2.67–3.67 Å
U ×4; neighbours 8 S at 2.83–3.03 Å
S ×4; neighbours 3 U at 2.67–2.85 Å, 1 Pr at 2.87 Å
S ×4; neighbours 3 U at 2.67–2.83 Å, 1 Pr at 2.90 Å
S ×4; neighbours 4 U at 2.79–3.67 Å, 2 Pr at 2.89–2.92 Å
S ×4; neighbours 3 U at 2.77–3.03 Å, 2 Pr at 2.96–3.02 Å
S ×4; neighbours 3 U at 2.86–2.93 Å, 2 Pr at 2.91 Å
Volume 175.6 Å³ per formula unit, formation energy -2.082 eV/atom

---

NiOsN2
Space group P6_3/mmc (No. 194), 8 atoms in the conventional cell
Cell: a = 2.835 Å, c = 12.196 Å
Ni ×2; neighbours 2 N at 1.83 Å
Os ×2; neighbours 6 N at 2.04 Å
N ×4; neighbours 1 Ni at 1.83 Å, 3 Os at 2.04 Å
Volume 42.4 Å³ per formula unit, formation energy 0.573 eV/atom
Same arrangement of atoms: NiSiN2

---

Ga2Te3
Space group Cc (No. 9), 20 atoms in the conventional cell
Cell: a = 7.177 Å, b = 12.551 Å, c = 7.167 Å, β = 108.71 °
Ga ×4; neighbours 4 Te at 2.55–2.66 Å
Ga ×4; neighbours 4 Te at 2.56–2.67 Å
Te ×4; neighbours 2 Ga at 2.55 Å
Te ×4; neighbours 3 Ga at 2.65 Å
Te ×4; neighbours 3 Ga at 2.65–2.67 Å
Volume 152.9 Å³ per formula unit, formation energy -0.409 eV/atom


Polymorphs of PrUN2 (±3 kJ/mol)

A) R-3m, 61.8 Å³ per formula unit, relative energy 0.0 kJ/mol; a = 3.511 Å, c = 17.373 Å
   Pr (0.667, 0.333, 0.333): 6 N at 2.61 Å
   U (0.000, 0.000, 0.500): 6 N at 2.39 Å
   N (0.333, 0.667, 0.428): 3 U at 2.39 Å, 3 Pr at 2.61 Å
B) P4/mmm, 62.4 Å³ per formula unit, relative energy 32.5 kJ/mol; a = 3.538 Å, c = 4.982 Å
   Pr (0.000, 0.000, 0.500): 6 N at 2.49 Å
   U (0.500, 0.500, 0.000): 6 N at 2.49 Å
   N (0.000, 0.000, 0.000): 2 Pr at 2.49 Å, 4 U at 2.50 Å
   N (0.500, 0.500, 0.500): 2 U at 2.49 Å, 4 Pr at 2.50 Å


Polymorphs of UPtSn (±1.9 kJ/mol)

a) F-43m, 71.8 Å³ per formula unit, energy above the lowest 0.0 kJ/mol; a = 6.596 Å
   U (0.750, 0.250, 0.250): 4 Pt at 2.86 Å, 6 Sn at 3.30 Å, 12 U at 4.66 Å
   Sn (0.750, 0.750, 0.250): 4 Pt at 2.86 Å, 6 U at 3.30 Å
   Pt (0.000, 0.000, 0.000): 4 U at 2.86 Å, 4 Sn at 2.86 Å
b) P-62m, 65.0 Å³ per formula unit, energy above the lowest 0.9 kJ/mol; a = 7.396 Å, c = 4.115 Å
   U (0.000, 0.411, 0.000): 5 Pt at 3.04 Å, 6 Sn at 3.22–3.36 Å, 6 U at 3.87–4.12 Å
   Sn (0.000, 0.745, 0.500): 4 Pt at 2.79 Å, 6 U at 3.22–3.36 Å, 2 Sn at 3.27 Å
   Pt (0.333, 0.667, 0.500): 3 Sn at 2.80 Å, 6 U at 3.04 Å
   Pt (0.000, 0.000, 0.000): 6 Sn at 2.79 Å, 3 U at 3.04 Å


Polymorphs of U2Pt2Sn (±3 kJ/mol)

1) P4/mbm, 109.0 Å³ per formula unit, relative energy 0.4 kJ/mol
   U: 6 Pt at 2.84–3.00 Å, 4 Sn at 3.38 Å, 7 U at 3.73–3.97 Å
   Sn: 4 Pt at 2.98 Å, 8 U at 3.38 Å
   Pt: 1 Pt at 2.78 Å, 6 U at 2.84–3.00 Å, 2 Sn at 2.98 Å
2) P4_2/mnm, 107.9 Å³ per formula unit, relative energy 0.0 kJ/mol
   U: 6 Pt at 2.87–2.95 Å, 4 Sn at 3.34 Å, 7 U at 3.72–4.25 Å
   U: 6 Pt at 2.83–3.02 Å, 7 U at 3.33–4.25 Å, 4 Sn at 3.43 Å
   Sn: 4 Pt at 3.00 Å, 8 U at 3.34–3.43 Å
   Pt: 2 Pt at 2.82–3.23 Å, 6 U at 2.83–3.02 Å, 2 Sn at 3.00 Å


Crystal structure (±0.07 eV per atom)

UPt2Si2
Space group I4/mmm (No. 139), 10 atoms in the conventional cell
Cell: a = 4.069 Å, c = 10.125 Å
U ×2 at 0.0000 0.0000 0.0000; neighbours 8 Si at 3.10 Å, 8 Pt at 3.25 Å, 4 U at 4.07 Å
Si ×4 at 0.5000 0.5000 0.1139; neighbours 1 Si at 2.31 Å, 4 Pt at 2.46 Å, 4 U at 3.10 Å
Pt ×4 at 0.5000 0.0000 0.2500; neighbours 4 Si at 2.46 Å, 4 Pt at 2.88 Å, 4 U at 3.25 Å
Volume 83.8 Å³ per formula unit, formation energy -4.10 eV per formula unit


Crystal structure (±0.9 kcal/mol per atom)

### Rb2UF7
Space group P2_1/c (No. 14), 40 atoms in the conventional cell
Cell: a = 6.168 Å, b = 13.329 Å, c = 8.951 Å, β = 90.18 °
Rb ×4 at 0.2765 0.7746 0.5619; neighbours 9 F at 2.79–3.04 Å
Rb ×4 at 0.7236 0.9373 0.8295; neighbours 9 F at 2.83–3.01 Å
U ×4 at 0.7871 0.6244 0.7935; neighbours 7 F at 2.09–2.19 Å
F ×4 at 0.0307 0.2593 0.6992; neighbours 1 U at 2.12 Å, 3 Rb at 2.83–3.04 Å
F ×4 at 0.7032 0.8699 0.5197; neighbours 1 U at 2.09 Å, 2 Rb at 2.92–2.95 Å
F ×4 at 0.5428 0.7430 0.8099; neighbours 1 U at 2.19 Å, 3 Rb at 2.79–2.83 Å
F ×4 at 0.5454 0.6054 0.6163; neighbours 1 U at 2.19 Å, 3 Rb at 2.83–2.85 Å
F ×4 at 0.9167 0.0725 0.6204; neighbours 1 U at 2.10 Å, 2 Rb at 2.86 Å
F ×4 at 0.3002 0.9728 0.6946; neighbours 1 U at 2.10 Å, 2 Rb at 2.90 Å
F ×4 at 0.9702 0.6063 0.5951; neighbours 1 U at 2.12 Å, 3 Rb at 2.88–3.01 Å
Volume 184.0 Å³ per formula unit, formation energy -810 kcal/mol